## Crystal structure (computed, machine-learned potential, ±5 kJ/mol per atom)

NH4
Space group P-43m (No. 215), 5 atoms in the conventional cell
Cell: a = 4.159 Å
H ×4 at 0.1435 0.1435 0.8565; neighbours 1 N at 1.03 Å
N ×1 at 0.0000 0.0000 0.0000; neighbours 4 H at 1.03 Å
Volume 72.0 Å³ per formula unit, formation energy 64 kJ/mol

* * *

## Crystal structures (±0.05 eV/atom)

### Mg2Al4Si5O18
Space group P1 (No. 1), 58 atoms in the conventional cell
Cell: a = 9.343 Å, b = 9.675 Å, c = 9.744 Å, α = 60.64 °, β = 89.94 °, γ = 89.95 °
Mg ×1 at 0.2492 0.3317 0.3333; neighbours 6 O at 2.01–2.17 Å
Mg ×1 at 0.7514 0.3323 0.3325; neighbours 6 O at 2.06–2.14 Å
Mg ×1 at 0.2493 0.6672 0.6723; neighbours 6 O at 1.96–2.18 Å
Mg ×1 at 0.7520 0.6647 0.6765; neighbours 6 O at 1.98–2.27 Å
Al ×1 at 0.7501 0.5023 0.9978; neighbours 4 O at 1.72–1.80 Å
Al ×1 at 0.7505 0.4987 0.5026; neighbours 4 O at 1.74–1.75 Å
Al ×1 at 0.2493 0.4981 0.5026; neighbours 4 O at 1.74–1.76 Å
Al ×1 at 0.2481 0.9988 0.5049; neighbours 4 O at 1.71–1.78 Å
Al ×1 at 0.7516 0.9990 0.5035; neighbours 4 O at 1.71–1.77 Å
Al ×1 at 0.9999 0.3624 0.8951; neighbours 4 O at 1.69–1.77 Å
Al ×1 at 0.9994 0.8866 0.7402; neighbours 4 O at 1.71–1.74 Å
Al ×1 at 0.5000 0.7438 0.8939; neighbours 4 O at 1.70–1.77 Å
Si ×1 at 0.4992 0.2673 0.1016; neighbours 4 O at 1.61–1.67 Å
Si ×1 at 0.0004 0.1015 0.2689; neighbours 4 O at 1.57–1.64 Å
Si ×1 at 1.0000 0.6234 0.1131; neighbours 4 O at 1.56–1.69 Å
Si ×1 at 0.5002 0.6278 0.2690; neighbours 4 O at 1.56–1.64 Å
Si ×1 at 0.4988 0.1160 0.6179; neighbours 4 O at 1.57–1.64 Å
Si ×1 at 0.0015 0.7282 0.3820; neighbours 4 O at 1.60–1.63 Å
Si ×1 at 0.0019 0.2686 0.6155; neighbours 4 O at 1.57–1.65 Å
Si ×1 at 0.4982 0.8979 0.3698; neighbours 4 O at 1.60–1.64 Å
Si ×1 at 0.4998 0.3770 0.7323; neighbours 4 O at 1.61–1.63 Å
Si ×1 at 0.2492 0.5017 0.9987; neighbours 4 O at 1.59–1.66 Å
O ×1 at 0.0000 0.2101 0.0852; neighbours 1 Si at 1.57 Å, 1 Al at 1.71 Å
O ×1 at 0.4899 0.0802 0.2230; neighbours 2 Si at 1.61–1.64 Å
O ×1 at 0.3528 0.3535 0.1242; neighbours 2 Si at 1.66 Å, 1 Mg at 2.17 Å
O ×1 at 0.6376 0.3455 0.1368; neighbours 1 Si at 1.62 Å, 1 Al at 1.80 Å, 1 Mg at 2.13 Å
O ×1 at 0.1481 0.5144 0.1319; neighbours 2 Si at 1.66–1.69 Å, 1 Mg at 2.11 Å
O ×1 at 0.8615 0.5089 0.1441; neighbours 1 Si at 1.63 Å, 1 Al at 1.79 Å, 1 Mg at 2.07 Å
O ×1 at 0.1427 0.1354 0.3464; neighbours 1 Si at 1.64 Å, 1 Al at 1.76 Å, 1 Mg at 2.09 Å
O ×1 at 0.8592 0.1350 0.3476; neighbours 1 Si at 1.63 Å, 1 Al at 1.76 Å, 1 Mg at 2.10 Å
O ×1 at 0.5020 0.6989 0.0862; neighbours 1 Si at 1.56 Å, 1 Al at 1.70 Å
O ×1 at 0.0085 0.6766 0.2463; neighbours 2 Si at 1.62 Å
O ×1 at 0.3596 0.1475 0.5045; neighbours 1 Si at 1.64 Å, 1 Al at 1.78 Å, 1 Mg at 2.03 Å
O ×1 at 0.6413 0.1447 0.5102; neighbours 1 Si at 1.63 Å, 1 Al at 1.77 Å, 1 Mg at 2.07 Å
O ×1 at 0.6404 0.5162 0.3500; neighbours 1 Si at 1.63 Å, 1 Al at 1.75 Å, 1 Mg at 2.14 Å
O ×1 at 0.3593 0.5162 0.3488; neighbours 1 Si at 1.64 Å, 1 Al at 1.75 Å, 1 Mg at 2.13 Å
O ×1 at 0.1405 0.3532 0.4994; neighbours 1 Si at 1.65 Å, 1 Al at 1.74 Å, 1 Mg at 2.01 Å
O ×1 at 0.8585 0.3497 0.5078; neighbours 1 Si at 1.64 Å, 1 Al at 1.74 Å, 1 Mg at 2.06 Å
O ×1 at 0.4974 0.7700 0.3108; neighbours 2 Si at 1.60–1.62 Å
O ×1 at 0.0027 0.0855 0.6772; neighbours 1 Si at 1.57 Å, 1 Al at 1.71 Å
O ×1 at 0.0021 0.9159 0.3140; neighbours 2 Si at 1.60–1.63 Å
O ×1 at 0.4977 0.2408 0.6834; neighbours 2 Si at 1.61 Å
O ×1 at 0.1423 0.6515 0.4912; neighbours 1 Si at 1.63 Å, 1 Al at 1.75 Å, 1 Mg at 2.10 Å
O ×1 at 0.8575 0.6539 0.4852; neighbours 1 Si at 1.62 Å, 1 Al at 1.74 Å, 1 Mg at 2.16 Å
O ×1 at 0.3579 0.4853 0.6563; neighbours 1 Si at 1.63 Å, 1 Al at 1.76 Å, 1 Mg at 2.10 Å
O ×1 at 0.6412 0.4842 0.6555; neighbours 1 Si at 1.62 Å, 1 Al at 1.75 Å, 1 Mg at 2.13 Å
O ×1 at 0.3598 0.8662 0.4806; neighbours 1 Si at 1.61 Å, 1 Al at 1.76 Å, 1 Mg at 2.18 Å
O ×1 at 0.6409 0.8720 0.4714; neighbours 1 Si at 1.61 Å, 1 Al at 1.75 Å, 1 Mg at 2.27 Å
O ×1 at 0.0114 0.3165 0.7484; neighbours 1 Si at 1.58 Å, 1 Al at 1.69 Å
O ×1 at 0.4991 0.3032 0.9215; neighbours 2 Si at 1.61 Å
O ×1 at 0.1502 0.8542 0.6552; neighbours 2 Al at 1.71–1.74 Å, 1 Mg at 1.96 Å
O ×1 at 0.8495 0.8560 0.6539; neighbours 2 Al at 1.71–1.73 Å, 1 Mg at 1.98 Å
O ×1 at 0.1551 0.4753 0.8772; neighbours 1 Si at 1.59 Å, 1 Al at 1.77 Å, 1 Mg at 2.14 Å
O ×1 at 0.8560 0.4855 0.8627; neighbours 2 Al at 1.72 Å, 1 Mg at 2.04 Å
O ×1 at 0.3451 0.6476 0.8783; neighbours 1 Si at 1.60 Å, 1 Al at 1.77 Å, 1 Mg at 2.12 Å
O ×1 at 0.6403 0.6482 0.8621; neighbours 2 Al at 1.72 Å, 1 Mg at 2.02 Å
O ×1 at 0.4921 0.9401 0.7573; neighbours 1 Si at 1.57 Å, 1 Al at 1.70 Å
O ×1 at 0.9999 0.7672 0.9416; neighbours 1 Si at 1.56 Å, 1 Al at 1.72 Å
Volume 383.8 Å³ per formula unit, formation energy -3.280 eV/atom

---

### MgIn2
Space group P-6m2 (No. 187), 6 atoms in the conventional cell
Cell: a = 3.312 Å, c = 15.191 Å
Mg ×2 at 0.3333 0.6667 0.8403; neighbours 6 In at 3.09–3.13 Å, 6 Mg at 3.31 Å
In ×2 at 0.6667 0.3333 0.3227; neighbours 3 Mg at 3.13 Å, 9 In at 3.30 Å
In ×1 at 0.3333 0.6667 0.5000; neighbours 12 In at 3.30 Å
In ×1 at 0.6667 0.3333 0.0000; neighbours 6 Mg at 3.09 Å, 6 In at 3.31 Å
Volume 72.2 Å³ per formula unit, formation energy -0.036 eV/atom

---

### LiSr2LaTaO6
Space group Immm (No. 71), 22 atoms in the conventional cell
Cell: a = 5.915 Å, b = 6.279 Å, c = 9.028 Å
Sr ×4 at 0.5000 0.0000 0.8156; neighbours 8 O at 2.68–3.24 Å
Li ×2 at 0.5000 0.0000 0.5000; neighbours 4 O at 2.22 Å
La ×2 at 0.0000 0.0000 0.5000; neighbours 6 O at 2.32–2.48 Å
Ta ×2 at 0.5000 0.5000 0.5000; neighbours 6 O at 2.00–2.03 Å
O ×8 at 0.7379 0.2743 0.5000; neighbours 1 Ta at 2.00 Å, 1 Li at 2.22 Å, 1 La at 2.32 Å, 2 Sr at 2.68 Å
O ×4 at 0.0000 0.0000 0.7751; neighbours 1 Ta at 2.03 Å, 1 La at 2.48 Å, 4 Sr at 2.98–3.24 Å
Volume 167.6 Å³ per formula unit, formation energy -2.784 eV/atom

---

### Na3Ti2Nb2Si3P3O24
Space group P1 (No. 1), 111 atoms in the conventional cell
Cell: a = 8.679 Å, b = 8.688 Å, c = 21.877 Å, α = 90.26 °, β = 90.01 °, γ = 119.89 °
Na: neighbours 6 to 8 O at 2.31–2.97 Å
Ti: neighbours 6 O at 1.78–2.17 Å
Nb: neighbours 6 O at 1.87–2.08 Å
Si: neighbours 4 O at 1.59–1.65 Å
P: neighbours 4 O at 1.51–1.55 Å
O: neighbours 0 to 1 P at 1.51–1.55 Å, 0 to 1 Nb at 1.87–2.08 Å, 0 to 1 Si at 1.59–1.65 Å, 0 to 2 Na at 2.31–2.97 Å, 0 to 1 Ti at 1.78–2.17 Å
Volume 476.7 Å³ per formula unit, formation energy -2.868 eV/atom

---

### CaB2H8
Space group I-42d (No. 122), 44 atoms in the conventional cell
Cell: a = 5.832 Å, c = 12.786 Å
Ca ×4 at 0.0000 0.5000 0.2500; neighbours 12 H at 2.31–2.65 Å, 6 B at 2.89–2.93 Å
B ×8 at 0.5000 0.0000 0.9761; neighbours 4 H at 1.21 Å, 3 Ca at 2.89–2.93 Å
H ×16 at 0.3977 0.8617 0.9224; neighbours 1 B at 1.22 Å, 2 Ca at 2.42–2.65 Å
H ×16 at 0.3734 0.1107 0.0318; neighbours 1 B at 1.21 Å, 1 Ca at 2.31 Å
Volume 108.7 Å³ per formula unit, formation energy -0.361 eV/atom

---

### Ca2VClO4
Space group Pbcm (No. 57), 32 atoms in the conventional cell
Cell: a = 6.273 Å, b = 7.121 Å, c = 10.995 Å
Ca ×4 at 0.3590 0.4711 0.2500; neighbours 6 O at 2.40–2.61 Å, 2 Cl at 2.82–2.93 Å
Ca ×4 at 0.8790 0.2500 0.0000; neighbours 6 O at 2.33–2.55 Å, 2 Cl at 2.90 Å
V ×4 at 0.3743 0.2500 0.0000; neighbours 4 O at 1.70 Å
Cl ×4 at 0.0140 0.3067 0.7500; neighbours 4 Ca at 2.82–2.93 Å
O ×8 at 0.5371 0.2309 0.1244; neighbours 1 V at 1.71 Å, 3 Ca at 2.40–2.55 Å
O ×8 at 0.7899 0.9351 0.0291; neighbours 1 V at 1.70 Å, 3 Ca at 2.33–2.61 Å
Volume 122.8 Å³ per formula unit, formation energy -3.033 eV/atom

---

### BaPb2S3O12
Space group P1 (No. 1), 72 atoms in the conventional cell
Cell: a = 8.534 Å, b = 8.795 Å, c = 12.844 Å, α = 94.95 °, β = 90.08 °, γ = 90.12 °
Ba: neighbours 12 to 13 O at 2.67–3.42 Å
Pb: neighbours 8 to 10 O at 2.51–3.07 Å
S: neighbours 4 O at 1.45–1.50 Å
O: neighbours 1 S at 1.45–1.50 Å, 0 to 3 Pb at 2.51–3.07 Å, 0 to 2 Ba at 2.67–3.42 Å
Volume 240.1 Å³ per formula unit, formation energy -1.924 eV/atom

---

### MgZr3U7O20
Space group Cm (No. 8), 62 atoms in the conventional cell
Cell: a = 35.212 Å, b = 3.717 Å, c = 6.516 Å, β = 95.09 °
Mg ×2 at 0.9618 0.0000 0.2299; neighbours 4 O at 1.93–2.07 Å
Zr ×2 at 0.6124 0.0000 0.7271; neighbours 8 O at 2.13–2.47 Å
Zr ×2 at 0.7880 0.0000 0.4755; neighbours 8 O at 2.20–2.25 Å
Zr ×2 at 0.5271 0.0000 0.3724; neighbours 7 O at 2.09–2.27 Å
U ×2 at 0.6091 0.5000 0.2219; neighbours 8 O at 2.31–2.39 Å
U ×2 at 0.6995 0.5000 0.5987; neighbours 8 O at 2.30–2.43 Å
U ×2 at 0.7890 0.5000 0.9756; neighbours 8 O at 2.33–2.37 Å
U ×2 at 0.6995 0.0000 0.1009; neighbours 8 O at 2.31–2.45 Å
U ×2 at 0.8778 0.0000 0.8452; neighbours 7 O at 2.31–2.51 Å
U ×2 at 0.8759 0.5000 0.3572; neighbours 7 O at 2.27–2.39 Å
U ×2 at 0.5215 0.5000 0.8435; neighbours 7 O at 2.25–3.14 Å
O ×2 at 0.5868 0.5000 0.8644; neighbours 2 Zr at 2.28 Å, 2 U at 2.29–2.39 Å
O ×2 at 0.5419 0.0000 0.6915; neighbours 2 Zr at 2.10–2.47 Å, 2 U at 2.25 Å
O ×2 at 0.7221 0.5000 0.9404; neighbours 4 U at 2.30–2.34 Å
O ×2 at 0.6731 0.0000 0.7519; neighbours 1 Zr at 2.13 Å, 3 U at 2.34–2.38 Å
O ×2 at 0.5865 0.0000 0.3975; neighbours 2 Zr at 2.09–2.26 Å, 2 U at 2.36 Å
O ×2 at 0.5425 0.5000 0.1981; neighbours 2 Zr at 2.27 Å, 2 U at 2.34–2.36 Å
O ×2 at 0.6303 0.5000 0.5779; neighbours 2 Zr at 2.21 Å, 2 U at 2.37–2.43 Å
O ×2 at 0.8109 0.0000 0.8063; neighbours 1 Zr at 2.23 Å, 3 U at 2.33–2.35 Å
O ×2 at 0.6755 0.5000 0.2574; neighbours 4 U at 2.31–2.33 Å
O ×2 at 0.8558 0.5000 0.0147; neighbours 4 U at 2.28–2.35 Å
O ×2 at 0.7242 0.0000 0.4481; neighbours 1 Zr at 2.24 Å, 3 U at 2.31–2.35 Å
O ×2 at 0.7675 0.5000 0.6212; neighbours 2 Zr at 2.23 Å, 2 U at 2.37–2.39 Å
O ×2 at 0.6298 0.0000 0.0521; neighbours 1 Zr at 2.15 Å, 3 U at 2.31–2.45 Å
O ×2 at 0.8098 0.5000 0.3303; neighbours 2 Zr at 2.25 Å, 2 U at 2.32–2.36 Å
O ×2 at 0.9018 0.5000 0.6891; neighbours 3 U at 2.27–2.31 Å
O ×2 at 0.8519 0.0000 0.5011; neighbours 1 Zr at 2.24 Å, 3 U at 2.28–2.34 Å
O ×2 at 0.7674 0.0000 0.1460; neighbours 1 Zr at 2.20 Å, 3 U at 2.33–2.38 Å
O ×2 at 0.9979 0.0000 0.4833; neighbours 1 Mg at 1.99 Å, 2 Zr at 2.27 Å, 1 U at 2.42 Å
O ×2 at 0.9069 0.0000 0.2112; neighbours 1 Mg at 1.93 Å, 3 U at 2.39–2.51 Å
O ×2 at 0.9813 0.5000 0.1460; neighbours 2 Mg at 2.07 Å, 1 Zr at 2.09 Å, 2 U at 3.14 Å
Volume 424.7 Å³ per formula unit, formation energy -3.533 eV/atom